Crystal structures (computed, from a machine-learned potential, ±5 kJ/mol per atom)

Tb2PdGe6
Space group Amm2 (No. 38), 18 atoms in the conventional cell
Cell: a = 4.067 Å, b = 3.995 Å, c = 21.700 Å
Tb ×2 at 0.5000 0.5000 0.7218
Tb ×2 at 0.5000 0.0000 0.8841
Ge ×2 at 0.5000 0.0000 0.5060
Ge ×2 at 0.5000 0.0000 0.6196
Ge ×2 at 0.0000 0.5000 0.5073
Ge ×2 at 0.0000 0.5000 0.6210
Ge ×2 at 0.0000 0.5000 0.8312
Ge ×2 at 0.0000 0.0000 0.7606
Pd ×2 at 0.0000 0.5000 0.9419
Volume 176.3 Å³ per formula unit, formation energy -502 kJ/mol

---

MnI2
Space group P-3m1 (No. 164), 3 atoms in the conventional cell
Cell: a = 4.124 Å, c = 6.781 Å
Mn ×1 at 0.0000 0.0000 0.0000
I ×2 at 0.3333 0.6667 0.2445
Volume 99.9 Å³ per formula unit, formation energy -260 kJ/mol

---

Ca3MnS2O17
Space group P1 (No. 1), 46 atoms in the conventional cell
Cell: a = 7.719 Å, b = 9.381 Å, c = 10.301 Å, α = 85.04 °, β = 69.05 °, γ = 89.26 °
Ca ×1 at 0.6950 0.8302 0.1531
Ca ×1 at 0.4723 0.7425 0.5768
Ca ×1 at 0.9551 0.8362 0.4723
Ca ×1 at 0.8839 0.2350 0.8231
Ca ×1 at 0.0513 0.2645 0.4139
Ca ×1 at 0.4408 0.3342 0.5113
Mn ×1 at 0.0279 0.8523 0.8675
Mn ×1 at 0.8330 0.2580 0.1376
S ×1 at 0.3151 0.0095 0.3780
S ×1 at 0.3277 0.5860 0.3297
S ×1 at 0.7089 0.4858 0.6228
S ×1 at 0.6667 0.0521 0.6564
O ×1 at 0.3174 0.1481 0.4338
O ×1 at 0.2882 0.4365 0.3141
O ×1 at 0.7749 0.6349 0.5788
O ×1 at 0.6273 0.8975 0.6635
O ×1 at 0.4346 0.8673 0.0162
O ×1 at 0.7318 0.8179 0.3661
O ×1 at 0.4164 0.7681 0.9549
O ×1 at 0.4321 0.4357 0.9983
O ×1 at 0.1161 0.3049 0.6181
O ×1 at 0.4909 0.3208 0.0226
O ×1 at 0.0409 0.8678 0.0183
O ×1 at 0.8221 0.7888 0.8993
O ×1 at 0.1840 0.7472 0.7787
O ×1 at 0.9171 0.5975 0.1852
O ×1 at 0.6488 0.2884 0.2649
O ×1 at 0.0742 0.5715 0.1144
O ×1 at 0.8709 0.3827 0.0121
O ×1 at 0.8149 0.1101 0.0703
O ×1 at 0.0035 0.2519 0.1929
O ×1 at 0.2300 0.2323 0.8775
O ×1 at 0.0506 0.0082 0.7834
O ×1 at 0.2707 0.1283 0.9373
O ×1 at 0.4926 0.9870 0.2693
O ×1 at 0.2714 0.8928 0.4923
O ×1 at 0.1625 0.0149 0.3230
O ×1 at 0.4863 0.6445 0.2096
O ×1 at 0.3813 0.5801 0.4560
O ×1 at 0.1638 0.6726 0.3495
O ×1 at 0.7675 0.4279 0.7355
O ×1 at 0.7767 0.3979 0.5016
O ×1 at 0.5040 0.4886 0.6665
O ×1 at 0.6748 0.0900 0.7890
O ×1 at 0.8548 0.0756 0.5454
O ×1 at 0.5292 0.1356 0.6187
Volume 346.9 Å³ per formula unit, formation energy -3774 kJ/mol

---

MgCuLaTa2ClO7
Space group Pm (No. 6), 13 atoms in the conventional cell
Cell: a = 3.960 Å, b = 3.999 Å, c = 11.781 Å, β = 90.07 °
La ×1 at 0.0404 0.0000 0.0143
Mg ×1 at 0.5671 0.0000 0.6493
Ta ×1 at 0.5394 0.5000 0.8340
Ta ×1 at 0.5414 0.5000 0.1899
Cu ×1 at 0.4675 0.5000 0.4962
Cl ×1 at 0.0596 0.0000 0.5312
O ×1 at 0.5421 0.0000 0.8287
O ×1 at 0.0399 0.5000 0.8605
O ×1 at 0.5415 0.0000 0.1505
O ×1 at 0.0410 0.5000 0.1521
O ×1 at 0.5431 0.5000 0.6661
O ×1 at 0.5373 0.5000 0.3406
O ×1 at 0.5399 0.5000 0.0034
Volume 186.6 Å³ per formula unit, formation energy -3412 kJ/mol

---

Zn2CuTa2O8
Space group P-1 (No. 2), 26 atoms in the conventional cell
Cell: a = 5.161 Å, b = 5.921 Å, c = 9.823 Å, α = 104.98 °, β = 90.98 °, γ = 91.68 °
Ta ×2 at 0.7639 0.7131 0.7692
Ta ×2 at 0.7290 0.9681 0.2299
Zn ×2 at 0.7401 0.5655 0.4395
Zn ×2 at 0.7644 0.1254 0.5585
Cu ×2 at 0.7509 0.3600 0.0033
O ×2 at 0.4278 0.7892 0.8589
O ×2 at 0.0586 0.9826 0.1416
O ×2 at 0.9207 0.5517 0.8856
O ×2 at 0.5583 0.7122 0.1174
O ×2 at 0.0595 0.7110 0.6366
O ×2 at 0.4361 0.0899 0.3598
O ×2 at 0.1383 0.1557 0.6153
O ×2 at 0.3660 0.5556 0.3851
Volume 144.9 Å³ per formula unit, formation energy -2936 kJ/mol

---

LiFePO4F
Space group P-1 (No. 2), 16 atoms in the conventional cell
Cell: a = 5.113 Å, b = 5.271 Å, c = 7.229 Å, α = 106.69 °, β = 108.78 °, γ = 98.12 °
Li ×2 at 0.2685 0.6179 0.1907
Fe ×1 at 0.0000 0.0000 0.0000
Fe ×1 at 0.0000 0.0000 0.5000
P ×2 at 0.3215 0.6402 0.7641
O ×2 at 0.3127 0.3393 0.6604
O ×2 at 0.3693 0.2378 0.0761
O ×2 at 0.7511 0.2153 0.3921
O ×2 at 0.1171 0.6597 0.8837
F ×2 at 0.1322 0.9328 0.2649
Volume 85.4 Å³ per formula unit, formation energy -1911 kJ/mol